Bond lengths by coordination number (calculated, machine-learned potential)

bond	neighbours	average length, median (Å)	average length, middle 80% (Å)	crystals	example
Sb–Te	3	2.86	2.82–2.88	13	CuGa6Sb7Te8Cl24
Sb–Te	4	2.99	2.95–3.09	5	Sm3Sb14Te24
Sb–Te	5	3.01	2.88–3.06	7	Sb2Te3
Sb–Te	6	3.07	3.02–3.11	48	Tl9SbTe6


| bond | neighbours | average length, median (Å) | average length, middle 80% (Å) | crystals | example |
| --- | --- | --- | --- | --- | --- |
| Ga(III)–O | 4 | 1.84 | 1.82–1.88 | 140 | BaGa2O4 |
| Ga(III)–O | 5 | 1.95 | 1.91–1.98 | 24 | Ga3PO7 |
| Ga(III)–O | 6 | 1.98 | 1.95–2.03 | 132 | Na4MgGaP3O12 |